Relaxed crystal structure (calculated, ±0.7 kcal/mol per atom)

### Pb3AlOF9
Space group P2_1/c (No. 14), 56 atoms in the conventional cell
Cell: a = 5.655 Å, b = 5.590 Å, c = 27.048 Å, β = 100.19 °
Al ×4 at 0.1457 0.7480 0.3960; neighbours 6 F at 1.72–1.86 Å
Pb ×4 at 0.6373 0.2450 0.4196; neighbours 5 F at 2.30–2.44 Å
Pb ×4 at 0.0322 0.2940 0.3065; neighbours 9 F at 2.43–2.86 Å
Pb ×4 at 0.5584 0.7996 0.3057; neighbours 8 F at 2.39–2.85 Å
O ×4 at 0.0700 0.4159 0.5021; neighbours 1 O at 1.22 Å
F ×4 at 0.3778 0.5542 0.3764; neighbours 1 Al at 1.85 Å, 3 Pb at 2.43–2.86 Å
F ×4 at 0.0123 0.7438 0.3279; neighbours 1 Al at 1.86 Å, 2 Pb at 2.55–2.59 Å
F ×4 at 0.3018 0.7641 0.4566; neighbours 1 Al at 1.72 Å
F ×4 at 0.8919 0.9249 0.4050; neighbours 1 Al at 1.79 Å, 1 Pb at 2.37 Å
F ×4 at 0.9755 0.4760 0.3999; neighbours 1 Al at 1.81 Å, 2 Pb at 2.44–2.79 Å
F ×4 at 0.3084 0.0090 0.3776; neighbours 1 Al at 1.84 Å, 3 Pb at 2.40–2.85 Å
F ×4 at 0.7481 0.0269 0.2477; neighbours 4 Pb at 2.41–2.56 Å
F ×4 at 0.2573 0.0235 0.2521; neighbours 4 Pb at 2.39–2.59 Å
F ×4 at 0.6395 0.2278 0.3345; neighbours 3 Pb at 2.30–2.53 Å
Volume 210.4 Å³ per formula unit, formation energy -840 kcal/mol